# Crystal structures (computed, ±0.05 eV per atom)

### V4C3H
Space group R-3m (No. 166), 24 atoms in the conventional cell
Cell: a = 2.917 Å, c = 28.237 Å
V ×6 at 0.6667 0.3333 0.4564
V ×6 at 0.0000 0.0000 0.6241
H ×3 at 0.6667 0.3333 0.3333
C ×6 at 0.3333 0.6667 0.4138
C ×3 at 0.0000 0.0000 0.5000
Volume 69.3 Å³ per formula unit, formation energy -4.00 eV per formula unit
Same arrangement of atoms: Ti4C3N, Hf4C3N, Zr4C3N

---

### WC6H18
Space group Pca2_1 (No. 29), 200 atoms in the conventional cell
Cell: a = 13.039 Å, b = 6.157 Å, c = 20.670 Å
H ×4 at 0.9561 0.3744 0.7637
H ×4 at 0.8534 0.4958 0.7201
H ×4 at 0.8420 0.4509 0.8045
H ×4 at 0.9768 0.0926 0.8177
H ×4 at 0.8702 0.0375 0.8687
H ×4 at 0.9177 0.8326 0.8163
H ×4 at 0.0017 0.0958 0.7161
H ×4 at 0.9436 0.8457 0.6935
H ×4 at 0.9246 0.0795 0.6453
H ×4 at 0.6055 0.2237 0.7330
H ×4 at 0.6692 0.4369 0.7751
H ×4 at 0.6846 0.4084 0.6898
H ×4 at 0.6376 0.8534 0.7904
H ×4 at 0.7452 0.7465 0.8329
H ×4 at 0.6899 0.9976 0.8572
H ×4 at 0.6629 0.8796 0.6706
H ×4 at 0.7532 0.0096 0.6194
H ×4 at 0.7830 0.7536 0.6542
H ×4 at 0.7105 0.3226 0.9290
H ×4 at 0.5974 0.3347 0.8808
H ×4 at 0.6419 0.5705 0.9212
H ×4 at 0.7431 0.3223 0.0298
H ×4 at 0.6859 0.5798 0.0452
H ×4 at 0.6722 0.3671 0.1021
H ×4 at 0.6953 0.0420 0.9841
H ×4 at 0.6028 0.9342 0.0383
H ×4 at 0.5770 0.9395 0.9543
H ×4 at 0.3686 0.5385 0.9641
H ×4 at 0.4706 0.6531 0.9176
H ×4 at 0.4199 0.3941 0.8972
H ×4 at 0.4059 0.5381 0.0819
H ×4 at 0.4999 0.4170 0.1326
H ×4 at 0.5264 0.6678 0.0936
H ×4 at 0.3466 0.1847 0.0271
H ×4 at 0.4058 0.9790 0.9795
H ×4 at 0.4300 0.9937 0.0642
W ×4 at 0.7903 0.0800 0.7466
W ×4 at 0.5291 0.3313 0.0049
C ×4 at 0.8731 0.3842 0.7594
C ×4 at 0.9040 0.0075 0.8211
C ×4 at 0.9335 0.0221 0.6951
C ×4 at 0.6762 0.3208 0.7355
C ×4 at 0.7091 0.8951 0.8157
C ×4 at 0.7451 0.9090 0.6626
C ×4 at 0.6344 0.3939 0.9250
C ×4 at 0.6765 0.4036 0.0504
C ×4 at 0.6135 0.0284 0.9939
C ×4 at 0.4393 0.5029 0.9371
C ×4 at 0.4886 0.5109 0.0883
C ×4 at 0.4169 0.0887 0.0204
Volume 207.4 Å³ per formula unit, formation energy 0.64 eV per formula unit

---

### Y2CH2
Space group P-3m1 (No. 164), 5 atoms in the conventional cell
Cell: a = 3.653 Å, c = 5.960 Å
Y ×2 at 0.6667 0.3333 0.7747
H ×2 at 0.6667 0.3333 0.3892
C ×1 at 0.0000 0.0000 0.0000
Volume 68.9 Å³ per formula unit, formation energy -3.37 eV per formula unit
Same arrangement of atoms: Cu2TbS2, Cu2HoS2, MgZn2Sb2, MgBe2As2


HfC
Space group Fm-3m (No. 225), 8 atoms in the conventional cell
Cell: a = 4.634 Å
Hf ×4 at 0.0000 0.0000 0.0000; neighbours 6 C at 2.32 Å, 12 Hf at 3.28 Å
C ×4 at 0.5000 0.0000 0.0000; neighbours 6 Hf at 2.32 Å
Volume 24.9 Å³ per formula unit, formation energy -2.21 eV per formula unit
Same arrangement of atoms: EuTe, LaSb, PaAs, UAs

K4HfC8O21
Space group P2_1/c (No. 14), 136 atoms in the conventional cell
Cell: a = 11.835 Å, b = 11.512 Å, c = 15.114 Å, β = 92.69 °
K ×4 at 0.5608 0.1113 0.7738; neighbours 8 O at 2.65–3.53 Å
K ×4 at 0.4246 0.2340 0.9811; neighbours 9 O at 2.59–3.48 Å
K ×4 at 0.0327 0.4196 0.8126; neighbours 9 O at 2.74–3.08 Å
K ×4 at 0.8593 0.1002 0.9436; neighbours 9 O at 2.62–3.31 Å
Hf ×4 at 0.2421 0.1096 0.6858; neighbours 8 O at 2.15–2.22 Å
C ×4 at 0.1349 0.0646 0.8608; neighbours 2 O at 1.23–1.27 Å, 1 C at 1.54 Å
C ×4 at 0.2629 0.0651 0.8837; neighbours 2 O at 1.23–1.29 Å, 1 C at 1.54 Å
C ×4 at 0.0661 0.1402 0.5319; neighbours 2 O at 1.23–1.28 Å, 1 C at 1.54 Å
C ×4 at 0.1820 0.1607 0.4921; neighbours 2 O at 1.22–1.29 Å, 1 C at 1.54 Å
C ×4 at 0.3917 0.8968 0.6581; neighbours 2 O at 1.23–1.27 Å, 1 C at 1.54 Å
C ×4 at 0.2713 0.8482 0.6670; neighbours 2 O at 1.22–1.28 Å, 1 C at 1.54 Å
C ×4 at 0.3796 0.3335 0.6758; neighbours 2 O at 1.23–1.28 Å, 1 C at 1.54 Å
C ×4 at 0.2601 0.3729 0.6998; neighbours 2 O at 1.23–1.28 Å, 1 C at 1.54 Å
O ×4 at 0.1092 0.0886 0.7800; neighbours 1 C at 1.27 Å, 1 Hf at 2.18 Å, 1 K at 2.89 Å
O ×4 at 0.3228 0.0937 0.8182; neighbours 1 C at 1.29 Å, 1 Hf at 2.18 Å, 2 K at 2.93–3.14 Å
O ×4 at 0.2997 0.0402 0.9586; neighbours 1 C at 1.23 Å, 2 K at 2.69–2.93 Å
O ×4 at 0.0689 0.0405 0.9184; neighbours 1 C at 1.23 Å, 2 K at 2.62–2.74 Å
O ×4 at 0.0747 0.1123 0.6137; neighbours 1 C at 1.28 Å, 1 Hf at 2.22 Å, 1 K at 2.81 Å
O ×4 at 0.2653 0.1383 0.5476; neighbours 1 C at 1.29 Å, 1 Hf at 2.15 Å, 1 K at 2.63 Å
O ×4 at 0.1921 0.1953 0.4164; neighbours 1 C at 1.22 Å, 2 K at 2.74–2.99 Å
O ×4 at 0.9789 0.1516 0.4853; neighbours 1 C at 1.23 Å, 2 K at 2.84–3.24 Å
O ×4 at 0.3964 0.0071 0.6635; neighbours 1 C at 1.27 Å, 1 Hf at 2.21 Å, 1 K at 2.77 Å
O ×4 at 0.1974 0.9278 0.6772; neighbours 1 C at 1.28 Å, 1 Hf at 2.16 Å, 1 K at 2.74 Å
O ×4 at 0.2542 0.7433 0.6648; neighbours 1 C at 1.22 Å, 2 K at 2.65–2.79 Å
O ×4 at 0.4713 0.8303 0.6471; neighbours 1 C at 1.23 Å, 2 K at 2.59–2.82 Å
O ×4 at 0.3920 0.2232 0.6789; neighbours 1 C at 1.28 Å, 1 Hf at 2.21 Å, 2 K at 2.73–3.07 Å
O ×4 at 0.1908 0.2878 0.7056; neighbours 1 C at 1.28 Å, 1 Hf at 2.16 Å, 1 K at 2.95 Å
O ×4 at 0.2372 0.4760 0.7097; neighbours 1 C at 1.23 Å, 3 K at 2.86–3.01 Å
O ×4 at 0.4504 0.4033 0.6521; neighbours 1 C at 1.23 Å, 2 K at 2.65–3.03 Å
O ×4 at 0.6582 0.2148 0.0248; neighbours 1 O at 1.27 Å, 2 K at 2.82–3.03 Å
O ×4 at 0.6769 0.2846 0.6081; neighbours 2 O at 1.26 Å, 2 K at 3.48–3.53 Å
O ×4 at 0.8235 0.0842 0.5670; neighbours 1 K at 3.08 Å
O ×4 at 0.7745 0.3150 0.6357; neighbours 1 O at 1.26 Å, 1 K at 3.27 Å
O ×4 at 0.0021 0.3430 0.6323; neighbours 2 K at 2.87–3.31 Å
Volume 514.2 Å³ per formula unit, formation energy -45.66 eV per formula unit

Mg14HfC
Space group P1 (No. 1), 16 atoms in the conventional cell
Cell: a = 6.198 Å, b = 6.254 Å, c = 9.422 Å, α = 89.40 °, β = 89.49 °, γ = 74.89 °
Hf ×1 at 0.3245 0.8604 0.8753; neighbours 1 C at 2.08 Å, 12 Mg at 3.06–3.55 Å
Mg ×1 at 0.8131 0.9681 0.3587; neighbours 11 Mg at 3.04–3.48 Å
Mg ×1 at 0.3184 0.8807 0.4147; neighbours 11 Mg at 3.01–3.41 Å
Mg ×1 at 0.3727 0.3565 0.8951; neighbours 1 C at 2.22 Å, 9 Mg at 3.04–3.50 Å, 2 Hf at 3.09–3.20 Å
Mg ×1 at 0.3996 0.3676 0.3718; neighbours 10 Mg at 3.07–3.39 Å
Mg ×1 at 0.8512 0.4667 0.9055; neighbours 1 C at 2.22 Å, 10 Mg at 3.00–3.26 Å, 1 Hf at 3.55 Å
Mg ×1 at 0.8900 0.4494 0.3738; neighbours 10 Mg at 3.01–3.29 Å
Mg ×1 at 0.0633 0.6743 0.6498; neighbours 1 C at 2.29 Å, 1 Hf at 3.10 Å, 11 Mg at 3.13–3.43 Å
Mg ×1 at 0.1129 0.6613 0.1328; neighbours 1 C at 2.28 Å, 11 Mg at 3.02–3.41 Å, 1 Hf at 3.14 Å
Mg ×1 at 0.5961 0.5713 0.6328; neighbours 10 Mg at 3.00–3.27 Å, 1 Hf at 3.12 Å
Mg ×1 at 0.5827 0.7141 0.1506; neighbours 9 Mg at 3.01–3.39 Å, 1 Hf at 3.06 Å
Mg ×1 at 0.5674 0.0751 0.6398; neighbours 10 Mg at 3.04–3.42 Å, 1 Hf at 3.15 Å
Mg ×1 at 0.8084 0.9661 0.9220; neighbours 1 C at 2.25 Å, 9 Mg at 3.04–3.42 Å, 2 Hf at 3.12–3.27 Å
Mg ×1 at 0.0462 0.1784 0.6433; neighbours 11 Mg at 3.05–3.50 Å, 1 Hf at 3.15 Å
Mg ×1 at 0.1543 0.1431 0.1427; neighbours 10 Mg at 3.06–3.39 Å, 1 Hf at 3.11 Å
C ×1 at 0.0993 0.6670 0.8915; neighbours 1 Hf at 2.08 Å, 5 Mg at 2.22–2.29 Å
Volume 352.6 Å³ per formula unit, formation energy 1.33 eV per formula unit

Mg14HfC
Space group Cm (No. 8), 32 atoms in the conventional cell
Cell: a = 10.919 Å, b = 6.321 Å, c = 10.440 Å, β = 99.57 °
Hf ×2 at 0.5848 0.5000 0.3641; neighbours 12 Mg at 3.08–3.16 Å
Mg ×4 at 0.9145 0.7440 0.8670; neighbours 1 C at 2.19 Å, 10 Mg at 3.08–3.24 Å
Mg ×2 at 0.0848 0.5000 0.3719; neighbours 10 Mg at 3.10–3.24 Å, 2 Hf at 3.16 Å
Mg ×2 at 0.1644 0.5000 0.8740; neighbours 1 C at 2.19 Å, 10 Mg at 3.10–3.24 Å
Mg ×4 at 0.8340 0.7516 0.3656; neighbours 10 Mg at 3.07–3.22 Å, 2 Hf at 3.15 Å
Mg ×4 at 0.0450 0.7573 0.6145; neighbours 10 Mg at 3.07–3.25 Å, 1 Hf at 3.12 Å
Mg ×2 at 0.3777 0.5000 0.1250; neighbours 11 Mg at 3.06–3.25 Å, 1 Hf at 3.08 Å
Mg ×2 at 0.8719 0.5000 0.1149; neighbours 1 C at 2.19 Å, 11 Mg at 3.08–3.24 Å
Mg ×2 at 0.7880 0.5000 0.6090; neighbours 10 Mg at 3.07–3.24 Å, 1 Hf at 3.09 Å
Mg ×4 at 0.1151 0.2530 0.1169; neighbours 1 C at 2.21 Å, 10 Mg at 3.06–3.25 Å, 1 Hf at 3.10 Å
Mg ×2 at 0.2937 0.5000 0.6223; neighbours 12 Mg at 3.12–3.20 Å
C ×2 at 0.0157 0.5000 0.9908; neighbours 6 Mg at 2.19–2.21 Å
Volume 355.3 Å³ per formula unit, formation energy 2.17 eV per formula unit